Reaction energies between solids at 0 K (computed)

Cs2O + BaI2 ⟶ 2 CsI + BaO   -3.11 ± 0.1 eV
CsI + AgBr ⟶ CsBr + AgI   -0.21 ± 0.03 eV
Al2Te3 + 2 GaI3 ⟶ 2 AlI3 + Ga2Te3   -0.83 ± 0.4 eV

2 KBr + BeO -> K2O + BeBr2   680 ± 10 kJ/mol
3 MgSe + 2 ScN -> Mg3N2 + Sc2Se3   318 ± 30 kJ/mol
3 SrF2 + Sc2Te3 -> 3 SrTe + 2 ScF3   -90 ± 40 kJ/mol
2 YF3 + Nd2O3 -> Y2O3 + 2 NdF3   -47 ± 20 kJ/mol
3 K2S + 2 LaBr3 -> 6 KBr + La2S3   -664 ± 40 kJ/mol
3 Ag2Se + Sc2O3 -> 3 Ag2O + Sc2Se3   992 ± 40 kJ/mol
4 AgF + HfO2 -> 2 Ag2O + HfF4   -72 ± 18 kJ/mol
2 CaI2 + ZrBr4 -> 2 CaBr2 + ZrI4   -71 ± 8 kJ/mol
SrTe + BaS -> SrS + BaTe   -22 ± 12 kJ/mol
3 BeCl2 + Sr3N2 -> Be3N2 + 3 SrCl2   -1325 ± 50 kJ/mol

3 LiBr + YI3 → 3 LiI + YBr3   4 ± 1.7 kcal/mol
2 K2Te + ZrI4 → 4 KI + ZrTe2   -102 ± 8 kcal/mol
3 K2Te + 2 GaBr3 → 6 KBr + Ga2Te3   -177 ± 12 kcal/mol
4 Ag3N + 3 HfSe2 → 6 Ag2Se + Hf3N4   -330 ± 20 kcal/mol

Li2Se + ZnF2 -> 2 LiF + ZnSe
Formation energies (eV): Li2Se −4.360; ZnF2 −8.007; LiF −6.424; ZnSe −1.846.
ΔE = 2×(−6.424) + 1×(−1.846) − 1×(−4.360) − 1×(−8.007) ≈ −2.33 ± 0.18 eV

Ag2S + CaTe -> Ag2Te + CaS
Formation energies (eV): Ag2S −0.31; CaTe −3.79; Ag2Te −0.34; CaS −4.93.
ΔE = 1×(−0.34) + 1×(−4.93) − 1×(−0.31) − 1×(−3.79) = −1.17 ± 0.15 eV

3 SrO + Lu2Te3 -> 3 SrTe + Lu2O3
Formation energies (eV): SrO −6.148; Lu2Te3 −7.888; SrTe −4.043; Lu2O3 −19.872.
ΔE = 3×(−4.043) + 1×(−19.872) − 3×(−6.148) − 1×(−7.888) ≈ −5.67 ± 0.3 eV

2 CsCl + CdI2 -> 2 CsI + CdCl2
Formation energies (eV): CsCl −4.601; CdI2 −2.130; CsI −3.609; CdCl2 −4.087.
ΔE = 2×(−3.609) + 1×(−4.087) − 2×(−4.601) − 1×(−2.130) ≈ 0.03 ± 0.05 eV

AlCl3 + NdBr3 → AlBr3 + NdCl3   0.18 ± 0.06 eV
4 KF + ZrS2 → 2 K2S + ZrF4   1.37 ± 0.3 eV
2 K3N + Ga2Te3 → 3 K2Te + 2 GaN   -15.21 ± 0.4 eV

3 SrO + 2 GdCl3 → 3 SrCl2 + Gd2O3   -541 ± 20 kJ/mol
6 NaCl + Ga2Se3 → 3 Na2Se + 2 GaCl3   689 ± 50 kJ/mol
Li2Se + CaI2 → 2 LiI + CaSe   -33 ± 17 kJ/mol
2 KBr + MgSe → K2Se + MgBr2   185 ± 17 kJ/mol
2 NaF + CaSe → Na2Se + CaF2   -1 ± 17 kJ/mol
Ga2Te3 + Sc2S3 → Ga2S3 + Sc2Te3   157 ± 30 kJ/mol
2 Nd2O3 + 3 ZrCl4 → 4 NdCl3 + 3 ZrO2   -872 ± 40 kJ/mol
2 CaCl2 + HfI4 → 2 CaI2 + HfCl4   20 ± 8 kJ/mol